Crystal structures (calculated, ±0.03 eV/atom)

### Ba2YBr7
Space group P2_1/c (No. 14), 40 atoms in the conventional cell
Cell: a = 7.137 Å, b = 16.222 Å, c = 11.003 Å, β = 90.60 °
Ba ×4 at 0.7349 0.2210 0.9530; neighbours 10 Br at 3.21–4.21 Å
Ba ×4 at 0.7331 0.5599 0.8234; neighbours 10 Br at 3.22–4.23 Å
Y ×4 at 0.7823 0.8723 0.7808; neighbours 7 Br at 2.81–2.94 Å
Br ×4 at 0.2951 0.1406 0.9693; neighbours 1 Y at 2.82 Å, 3 Ba at 3.40–4.21 Å
Br ×4 at 0.9962 0.3965 0.9319; neighbours 1 Y at 2.86 Å, 3 Ba at 3.37–3.45 Å
Br ×4 at 0.4895 0.3949 0.9185; neighbours 1 Y at 2.94 Å, 3 Ba at 3.34–3.36 Å
Br ×4 at 0.1320 0.9307 0.8799; neighbours 1 Y at 2.87 Å, 2 Ba at 3.21 Å
Br ×4 at 0.5075 0.7409 0.8005; neighbours 1 Y at 2.91 Å, 3 Ba at 3.28–3.36 Å
Br ×4 at 0.0013 0.7250 0.7930; neighbours 1 Y at 2.86 Å, 3 Ba at 3.31–3.47 Å
Br ×4 at 0.7026 0.0419 0.7870; neighbours 1 Y at 2.81 Å, 3 Ba at 3.34–4.23 Å
Volume 318.4 Å³ per formula unit, formation energy -2.414 eV/atom

---

### BaY2Br8
Space group C2/c (No. 15), 44 atoms in the conventional cell
Cell: a = 15.990 Å, b = 8.531 Å, c = 11.527 Å, β = 120.35 °
Ba ×4 at 0.0000 0.9457 0.7500; neighbours 10 Br at 3.19–3.73 Å
Y ×8 at 0.7222 0.2201 0.6715; neighbours 7 Br at 2.67–2.97 Å
Br ×8 at 0.7671 0.4017 0.9034; neighbours 2 Y at 2.85–2.88 Å, 1 Ba at 3.73 Å
Br ×8 at 0.8653 0.0372 0.9086; neighbours 2 Y at 2.97 Å, 2 Ba at 3.40–3.55 Å
Br ×8 at 0.9477 0.6364 0.8558; neighbours 1 Y at 2.67 Å, 1 Ba at 3.19 Å
Br ×8 at 0.8761 0.2797 0.6247; neighbours 2 Y at 2.82–2.95 Å, 1 Ba at 3.35 Å
Volume 339.2 Å³ per formula unit, formation energy -2.250 eV/atom

---

### Ba2YBr7
Space group C2/c (No. 15), 40 atoms in the conventional cell
Cell: a = 17.247 Å, b = 8.449 Å, c = 10.886 Å, β = 128.75 °
Ba ×8 at 0.8084 0.5097 0.7118; neighbours 9 Br at 3.20–3.93 Å
Y ×4 at 0.5000 0.5428 0.7500; neighbours 9 Br at 2.86–3.66 Å
Br ×8 at 0.6912 0.6239 0.8445; neighbours 1 Y at 2.86 Å, 3 Ba at 3.28–3.35 Å
Br ×8 at 0.9112 0.8400 0.9375; neighbours 2 Y at 2.89–3.66 Å, 2 Ba at 3.37–3.39 Å
Br ×8 at 0.3767 0.2699 0.5552; neighbours 1 Y at 2.95 Å, 3 Ba at 3.24–3.93 Å
Br ×4 at 0.5000 0.8987 0.7500; neighbours 1 Y at 3.01 Å, 2 Ba at 3.20 Å
Volume 309.3 Å³ per formula unit, formation energy -2.346 eV/atom